Relaxed crystal structures (calculated, ±0.7 kcal/mol per atom)

### Hg3PClO4
Space group P2_13 (No. 198), 36 atoms in the conventional cell
Cell: a = 8.244 Å
Hg ×12 at 0.8534 0.4513 0.6065; neighbours 3 O at 2.21–2.70 Å, 2 Hg at 2.68 Å, 1 Cl at 2.76 Å
P ×4 at 0.0185 0.5185 0.9815; neighbours 4 O at 1.52–1.56 Å
Cl ×4 at 0.7366 0.7366 0.7366; neighbours 3 Hg at 2.76 Å
O ×12 at 0.9064 0.4047 0.8796; neighbours 1 P at 1.56 Å, 2 Hg at 2.21–2.33 Å
O ×4 at 0.8753 0.1247 0.6247; neighbours 1 P at 1.52 Å, 3 Hg at 2.70 Å
Volume 140.1 Å³ per formula unit, formation energy −281 kcal/mol
Same arrangement of atoms: Hg3AsClO4

---

### Na2CuBiCl6
Space group Fm-3m (No. 225), 40 atoms in the conventional cell
Cell: a = 10.256 Å
Na ×8 at 0.7500 0.2500 0.2500
Cu ×4 at 0.0000 0.0000 0.5000; neighbours 6 Cl at 2.46 Å
Bi ×4 at 0.0000 0.5000 0.5000; neighbours 6 Cl at 2.67 Å
Cl ×24 at 0.7604 0.0000 0.5000; neighbours 1 Cu at 2.46 Å, 1 Bi at 2.67 Å
Volume 269.7 Å³ per formula unit, formation energy −284 kcal/mol
Same arrangement of atoms: Na2AgAuCl6, Li2CuAlF6